## Relaxed crystal structures (calculated, machine-learned potential, ±0.03 eV/atom)

Cu2CrZrP3O12
Space group P1 (No. 1), 38 atoms in the conventional cell
Cell: a = 8.712 Å, b = 8.779 Å, c = 8.799 Å, α = 60.31 °, β = 60.41 °, γ = 60.34 °
Zr ×1 at 0.1371 0.1470 0.5718; neighbours 6 O at 2.02–2.14 Å
Zr ×1 at 0.8674 0.8573 0.4220; neighbours 6 O at 2.02–2.11 Å
Cr ×1 at 0.3590 0.3558 0.9260; neighbours 6 O at 1.92–2.04 Å
Cr ×1 at 0.6422 0.6445 0.0751; neighbours 6 O at 1.93–2.03 Å
Cu ×1 at 0.7843 0.2811 0.8883; neighbours 3 O at 1.95–2.29 Å
Cu ×1 at 0.4287 0.6648 0.5051; neighbours 2 O at 1.94 Å
Cu ×1 at 0.5774 0.3392 0.4945; neighbours 2 O at 1.94 Å
Cu ×1 at 0.1011 0.8490 0.0047; neighbours 2 O at 1.95 Å
P ×1 at 0.4649 0.7411 0.7626; neighbours 4 O at 1.50–1.57 Å
P ×1 at 0.7411 0.0344 0.7606; neighbours 4 O at 1.49–1.56 Å
P ×1 at 0.0381 0.4678 0.7611; neighbours 4 O at 1.51–1.57 Å
P ×1 at 0.9631 0.5343 0.2401; neighbours 4 O at 1.51–1.57 Å
P ×1 at 0.2611 0.9644 0.2387; neighbours 4 O at 1.49–1.55 Å
P ×1 at 0.5421 0.2582 0.2405; neighbours 4 O at 1.52–1.54 Å
O ×1 at 0.5266 0.3077 0.0536; neighbours 1 P at 1.54 Å, 1 Cu at 1.95 Å, 1 Cr at 2.03 Å
O ×1 at 0.1343 0.4913 0.0783; neighbours 1 P at 1.51 Å, 1 Cr at 1.93 Å
O ×1 at 0.2814 0.9131 0.7566; neighbours 1 P at 1.57 Å, 1 Cu at 1.95 Å, 1 Zr at 2.14 Å
O ×1 at 0.3176 0.1205 0.0723; neighbours 1 P at 1.49 Å, 1 Cr at 1.92 Å
O ×1 at 0.6249 0.7913 0.5889; neighbours 1 P at 1.52 Å, 1 Zr at 2.06 Å
O ×1 at 0.4344 0.5877 0.7507; neighbours 1 P at 1.56 Å, 1 Cu at 1.94 Å, 1 Cr at 2.04 Å
O ×1 at 0.9066 0.0576 0.7589; neighbours 1 P at 1.54 Å, 1 Zr at 2.09 Å, 1 Cu at 2.29 Å
O ×1 at 0.5822 0.2263 0.7476; neighbours 1 P at 1.56 Å, 1 Cu at 1.95 Å, 1 Cr at 2.03 Å
O ×1 at 0.9828 0.3815 0.4246; neighbours 1 P at 1.53 Å, 1 Zr at 2.02 Å
O ×1 at 0.2262 0.4284 0.7651; neighbours 1 P at 1.51 Å, 1 Cr at 1.93 Å
O ×1 at 0.9524 0.7171 0.2418; neighbours 1 P at 1.57 Å, 1 Cu at 1.95 Å, 1 Zr at 2.11 Å
O ×1 at 0.2017 0.9960 0.4208; neighbours 1 P at 1.55 Å, 1 Zr at 2.03 Å
O ×1 at 0.7976 0.0061 0.5793; neighbours 1 P at 1.53 Å, 1 Zr at 2.04 Å
O ×1 at 0.0413 0.2924 0.7516; neighbours 1 P at 1.57 Å, 1 Cu at 1.98 Å, 1 Zr at 2.11 Å
O ×1 at 0.7777 0.5659 0.2366; neighbours 1 P at 1.51 Å, 1 Cr at 1.94 Å
O ×1 at 0.0145 0.6265 0.5807; neighbours 1 P at 1.53 Å, 1 Zr at 2.02 Å
O ×1 at 0.4219 0.7746 0.2542; neighbours 1 P at 1.55 Å, 1 Cu at 1.94 Å, 1 Cr at 2.02 Å
O ×1 at 0.0973 0.9431 0.2379; neighbours 1 P at 1.53 Å, 1 Zr at 2.07 Å
O ×1 at 0.5662 0.4148 0.2514; neighbours 1 P at 1.54 Å, 1 Cu at 1.94 Å, 1 Cr at 2.03 Å
O ×1 at 0.3682 0.2203 0.4009; neighbours 1 P at 1.52 Å, 1 Zr at 2.02 Å
O ×1 at 0.6886 0.8787 0.9293; neighbours 1 P at 1.49 Å, 1 Cr at 1.93 Å
O ×1 at 0.7139 0.0858 0.2594; neighbours 1 P at 1.52 Å, 1 Zr at 2.06 Å
O ×1 at 0.8716 0.5064 0.9272; neighbours 1 P at 1.51 Å, 1 Cr at 1.94 Å
O ×1 at 0.4927 0.6874 0.9400; neighbours 1 P at 1.50 Å, 1 Cr at 1.96 Å
Volume 239.9 Å³ per formula unit, formation energy -2.421 eV/atom

---

CuPb10Cr6Si2O34
Space group P1 (No. 1), 53 atoms in the conventional cell
Cell: a = 9.641 Å, b = 9.869 Å, c = 9.873 Å, α = 64.43 °, β = 68.07 °, γ = 71.08 °
Cr ×1 at 0.9707 0.7195 0.3464; neighbours 4 O at 1.63–1.69 Å
Cr ×1 at 0.0392 0.2764 0.6463; neighbours 4 O at 1.64–1.67 Å
Cr ×1 at 0.2657 0.0102 0.1566; neighbours 4 O at 1.61–1.71 Å
Cr ×1 at 0.7305 0.9839 0.8472; neighbours 4 O at 1.62–1.70 Å
Cr ×1 at 0.2227 0.4899 0.8306; neighbours 4 O at 1.62–1.69 Å
Cr ×1 at 0.7764 0.5166 0.1679; neighbours 4 O at 1.62–1.69 Å
Cu ×1 at 0.5010 0.5001 1.0000; neighbours 6 O at 1.81–2.37 Å
Si ×1 at 0.5189 0.7933 0.6692; neighbours 4 O at 1.62–1.65 Å
Si ×1 at 0.4803 0.2080 0.3320; neighbours 4 O at 1.62–1.66 Å
Pb ×1 at 0.6334 0.8403 0.2654; neighbours 8 O at 2.30–3.02 Å
Pb ×1 at 0.3664 0.1562 0.7412; neighbours 8 O at 2.30–2.96 Å
Pb ×1 at 0.6448 0.4180 0.6804; neighbours 6 O at 2.30–2.88 Å
Pb ×1 at 0.3543 0.5658 0.3490; neighbours 6 O at 2.39–2.69 Å
Pb ×1 at 0.8179 0.2202 0.0298; neighbours 7 O at 2.28–3.07 Å
Pb ×1 at 0.1635 0.7957 0.9622; neighbours 8 O at 2.35–3.08 Å
Pb ×1 at 0.8607 0.6729 0.7416; neighbours 7 O at 2.41–2.96 Å
Pb ×1 at 0.1407 0.3277 0.2464; neighbours 8 O at 2.42–3.07 Å
Pb ×1 at 0.2363 0.9201 0.5277; neighbours 6 O at 2.30–2.83 Å
Pb ×1 at 0.7614 0.0843 0.4685; neighbours 6 O at 2.29–2.89 Å
O ×1 at 0.0187 0.7507 0.4738; neighbours 1 Cr at 1.66 Å, 1 Pb at 2.43 Å
O ×1 at 0.9914 0.2500 0.5160; neighbours 1 Cr at 1.66 Å, 1 Pb at 2.42 Å
O ×1 at 0.8193 0.6406 0.4334; neighbours 1 Cr at 1.64 Å, 2 Pb at 2.64–2.88 Å
O ×1 at 0.1912 0.3550 0.5648; neighbours 1 Cr at 1.65 Å, 2 Pb at 2.61–2.67 Å
O ×1 at 0.8923 0.3875 0.7307; neighbours 1 Cr at 1.67 Å, 3 Pb at 2.51–2.78 Å
O ×1 at 0.1215 0.6086 0.2617; neighbours 1 Cr at 1.69 Å, 3 Pb at 2.54–2.78 Å
O ×1 at 0.9273 0.8810 0.2097; neighbours 1 Cr at 1.63 Å, 3 Pb at 2.81–3.07 Å
O ×1 at 0.0792 0.1122 0.7821; neighbours 1 Cr at 1.64 Å, 3 Pb at 2.79–3.06 Å
O ×1 at 0.3598 0.8594 0.2806; neighbours 1 Cr at 1.71 Å, 3 Pb at 2.52–2.69 Å
O ×1 at 0.6371 0.1359 0.7241; neighbours 1 Cr at 1.70 Å, 3 Pb at 2.50–2.65 Å
O ×1 at 0.3680 0.1395 0.0476; neighbours 1 Cr at 1.61 Å, 2 Pb at 2.96–3.07 Å
O ×1 at 0.6258 0.8561 0.9560; neighbours 1 Cr at 1.62 Å, 1 Pb at 3.02 Å
O ×1 at 0.2226 0.9583 0.0425; neighbours 1 Cr at 1.64 Å, 2 Pb at 2.36–2.87 Å
O ×1 at 0.7753 0.0371 0.9590; neighbours 1 Cr at 1.64 Å, 2 Pb at 2.39–2.89 Å
O ×1 at 0.1105 0.0832 0.2708; neighbours 1 Cr at 1.66 Å, 2 Pb at 2.42–2.83 Å
O ×1 at 0.8862 0.9117 0.7327; neighbours 1 Cr at 1.67 Å, 2 Pb at 2.41–2.89 Å
O ×1 at 0.1081 0.3699 0.9152; neighbours 1 Cr at 1.62 Å
O ×1 at 0.8912 0.6355 0.0912; neighbours 1 Cr at 1.62 Å, 1 Pb at 3.08 Å
O ×1 at 0.1369 0.6590 0.7320; neighbours 1 Cr at 1.65 Å, 2 Pb at 2.59–2.70 Å
O ×1 at 0.8608 0.3453 0.2633; neighbours 1 Cr at 1.65 Å, 2 Pb at 2.59–2.70 Å
O ×1 at 0.2654 0.5141 0.9662; neighbours 1 Cr at 1.66 Å, 1 Cu at 2.37 Å, 2 Pb at 2.62–2.65 Å
O ×1 at 0.7356 0.4994 0.0273; neighbours 1 Cr at 1.66 Å, 1 Cu at 2.37 Å, 2 Pb at 2.60–2.64 Å
O ×1 at 0.3798 0.4228 0.7097; neighbours 1 Cr at 1.69 Å, 2 Pb at 2.45–2.55 Å
O ×1 at 0.6170 0.5810 0.2894; neighbours 1 Cr at 1.69 Å, 2 Pb at 2.42–2.52 Å
O ×1 at 0.4881 0.7864 0.5202; neighbours 1 Si at 1.64 Å, 2 Pb at 2.30–2.35 Å
O ×1 at 0.5068 0.2155 0.4833; neighbours 1 Si at 1.64 Å, 2 Pb at 2.30–2.36 Å
O ×1 at 0.5605 0.6155 0.7874; neighbours 1 Si at 1.65 Å, 1 Cu at 1.87 Å, 2 Pb at 2.38–2.96 Å
O ×1 at 0.4456 0.3883 0.2150; neighbours 1 Si at 1.66 Å, 1 Cu at 1.88 Å, 2 Pb at 2.39–3.06 Å
O ×1 at 0.6417 0.1069 0.2646; neighbours 1 Si at 1.63 Å, 3 Pb at 2.36–2.65 Å
O ×1 at 0.3595 0.8928 0.7423; neighbours 1 Si at 1.63 Å, 3 Pb at 2.35–2.67 Å
O ×1 at 0.6683 0.8631 0.6207; neighbours 1 Si at 1.62 Å, 2 Pb at 2.29–2.42 Å
O ×1 at 0.3321 0.1400 0.3729; neighbours 1 Si at 1.62 Å, 2 Pb at 2.30–2.43 Å
O ×1 at 0.6026 0.3328 0.9464; neighbours 1 Cu at 1.81 Å, 2 Pb at 2.28–2.30 Å
O ×1 at 0.3892 0.6655 0.0589; neighbours 1 Cu at 1.84 Å, 2 Pb at 2.44–2.52 Å
Volume 771.1 Å³ per formula unit, formation energy -1.621 eV/atom